## Relaxed crystal structures (calculated, machine-learned potential, ±0.05 eV/atom)

### Na8MgCr2O8
Space group P1 (No. 1), 19 atoms in the conventional cell
Cell: a = 5.904 Å, b = 5.919 Å, c = 8.834 Å, α = 71.14 °, β = 84.43 °, γ = 62.65 °
Na ×1 at 0.7863 0.9471 0.3985; neighbours 5 O at 2.20–2.81 Å
Na ×1 at 0.8038 0.3648 0.7263; neighbours 4 O at 2.25–2.30 Å
Na ×1 at 0.3012 0.3824 0.8239; neighbours 5 O at 2.28–2.76 Å
Na ×1 at 0.2216 0.8349 0.9971; neighbours 4 O at 2.28–2.74 Å
Na ×1 at 0.7052 0.2827 0.0358; neighbours 4 O at 2.24–2.46 Å
Na ×1 at 0.1743 0.4042 0.4766; neighbours 4 O at 2.25–2.48 Å
Na ×1 at 0.2671 0.8226 0.5771; neighbours 5 O at 2.35–2.87 Å
Na ×1 at 0.8122 0.6469 0.1027; neighbours 4 O at 2.20–2.65 Å
Mg ×1 at 0.6312 0.4321 0.3830; neighbours 4 O at 1.92–2.00 Å
Cr ×1 at 0.2800 0.1473 0.2270; neighbours 4 O at 1.82–1.95 Å
Cr ×1 at 0.7078 0.8952 0.7439; neighbours 4 O at 1.85–1.98 Å
O ×1 at 0.1003 0.2444 0.0417; neighbours 1 Cr at 1.82 Å, 4 Na at 2.24–2.41 Å
O ×1 at 0.9974 0.2227 0.3632; neighbours 1 Cr at 1.92 Å, 1 Mg at 1.96 Å, 4 Na at 2.28–2.65 Å
O ×1 at 0.9602 0.6640 0.6397; neighbours 1 Cr at 1.90 Å, 5 Na at 2.22–2.35 Å
O ×1 at 0.5096 0.7045 0.8134; neighbours 1 Cr at 1.91 Å, 5 Na at 2.28–2.68 Å
O ×1 at 0.4418 0.3616 0.2429; neighbours 1 Cr at 1.95 Å, 1 Mg at 2.00 Å, 4 Na at 2.31–2.74 Å
O ×1 at 0.5596 0.8029 0.3088; neighbours 1 Cr at 1.89 Å, 1 Mg at 1.92 Å, 3 Na at 2.20–2.80 Å
O ×1 at 0.8005 0.9882 0.9007; neighbours 1 Cr at 1.85 Å, 5 Na at 2.20–2.76 Å
O ×1 at 0.5545 0.2679 0.5976; neighbours 1 Mg at 1.95 Å, 1 Cr at 1.98 Å, 5 Na at 2.25–2.87 Å
Volume 259.0 Å³ per formula unit, formation energy -1.783 eV/atom

---

### AlH3O3
Space group P-1 (No. 2), 14 atoms in the conventional cell
Cell: a = 5.020 Å, b = 5.053 Å, c = 5.055 Å, α = 66.42 °, β = 61.24 °, γ = 70.45 °
Al ×2 at 0.6693 0.9944 0.6719; neighbours 6 O at 1.87–1.94 Å
H ×2 at 0.4515 0.5739 0.1703; neighbours 1 O at 0.96 Å
H ×2 at 0.8010 0.6161 0.3779; neighbours 1 O at 0.97 Å
H ×2 at 0.0717 0.7513 0.8790; neighbours 1 O at 0.96 Å
O ×2 at 0.4060 0.7813 0.0727; neighbours 1 H at 0.96 Å, 2 Al at 1.87–1.91 Å
O ×2 at 0.6573 0.7794 0.4528; neighbours 1 H at 0.97 Å, 2 Al at 1.87–1.89 Å
O ×2 at 0.0457 0.7674 0.6958; neighbours 1 H at 0.96 Å, 2 Al at 1.89–1.94 Å
Volume 50.7 Å³ per formula unit, formation energy -1.977 eV/atom